Crystal structures (calculated, ±0.05 eV/atom)

TlBiS2
Space group R-3m (No. 166), 12 atoms in the conventional cell
Cell: a = 4.082 Å, c = 21.744 Å
Tl ×3 at 0.3333 0.6667 0.1667; neighbours 6 S at 3.13 Å
Bi ×3 at 0.0000 0.0000 0.0000; neighbours 6 S at 2.83 Å
S ×6 at 0.0000 0.0000 0.2612; neighbours 3 Bi at 2.83 Å, 3 Tl at 3.13 Å
Volume 104.6 Å³ per formula unit, formation energy -0.346 eV/atom

Bi3Sb
Space group R3m (No. 160), 12 atoms in the conventional cell
Cell: a = 4.452 Å, c = 23.650 Å
Bi ×3 at 0.0000 0.0000 0.1164; neighbours 6 Bi at 3.06–3.54 Å
Bi ×3 at 0.6667 0.3333 0.2193; neighbours 3 Sb at 3.00 Å, 3 Bi at 3.54 Å
Bi ×3 at 0.3333 0.6667 0.0464; neighbours 3 Bi at 3.06 Å, 3 Sb at 3.41 Å
Sb ×3 at 0.3333 0.6667 0.2848; neighbours 6 Bi at 3.00–3.41 Å
Volume 135.3 Å³ per formula unit, formation energy 0.017 eV/atom

BiSb
Space group R3m (No. 160), 6 atoms in the conventional cell
Cell: a = 4.395 Å, c = 11.710 Å
Bi ×3 at 0.3333 0.6667 0.9006; neighbours 6 Sb at 2.99–3.44 Å
Sb ×3 at 0.0000 0.0000 0.7661; neighbours 6 Bi at 2.99–3.44 Å
Volume 65.3 Å³ per formula unit, formation energy 0.031 eV/atom

Crystal structure (±0.05 eV per atom)

Sr3BiSb
Space group P1 (No. 1), 5 atoms in the conventional cell
Cell: a = 5.392 Å, b = 5.561 Å, c = 7.870 Å, α = 89.69 °, β = 89.75 °, γ = 90.00 °
Sr ×1 at 0.5011 0.8991 0.5946
Sr ×1 at 0.0003 0.3993 0.6135
Sr ×1 at 0.4977 0.9026 0.0965
Bi ×1 at 0.5016 0.4008 0.3596
Sb ×1 at 0.9993 0.8981 0.8357
Volume 236.0 Å³ per formula unit, formation energy -4.53 eV per formula unit